Relaxed crystal structure (calculated, from a machine-learned potential, ±0.05 eV per atom)

CeNi2Sb2
Space group I4/mmm (No. 139), 10 atoms in the conventional cell
Cell: a = 4.571 Å, c = 9.477 Å
Ce ×2 at 0.5000 0.5000 0.5000
Ni ×4 at 0.0000 0.0000 0.6294
Sb ×4 at 0.5000 0.0000 0.7500
Volume 99.0 Å³ per formula unit, formation energy -2.99 eV per formula unit